# Relaxed crystal structures (calculated, ±0.05 eV per atom)

Li2AgCd
Space group P4/mmm (No. 123), 4 atoms in the conventional cell
Cell: a = 4.269 Å, c = 3.640 Å
Li ×2 at 0.0000 0.5000 0.5000; neighbours 4 Cd at 2.81 Å, 4 Ag at 2.81 Å, 4 Li at 3.02 Å
Cd ×1 at 0.5000 0.5000 0.0000; neighbours 8 Li at 2.81 Å, 4 Ag at 3.02 Å
Ag ×1 at 0.0000 0.0000 0.0000; neighbours 8 Li at 2.81 Å, 4 Cd at 3.02 Å
Volume 66.3 Å³ per formula unit, formation energy -0.70 eV per formula unit

Mg4Ag5Cd
Space group P4/mmm (No. 123), 10 atoms in the conventional cell
Cell: a = 3.296 Å, c = 16.399 Å
Mg ×2 at 0.0000 0.0000 0.2010; neighbours 8 Ag at 2.82–2.84 Å, 5 Mg at 3.27–3.30 Å, 1 Cd at 3.30 Å
Mg ×2 at 0.0000 0.0000 0.4002; neighbours 8 Ag at 2.85 Å, 6 Mg at 3.27–3.30 Å
Cd ×1 at 0.0000 0.0000 0.0000; neighbours 8 Ag at 2.89 Å, 4 Cd at 3.30 Å, 2 Mg at 3.30 Å
Ag ×2 at 0.5000 0.5000 0.8957; neighbours 4 Mg at 2.82 Å, 4 Cd at 2.89 Å, 6 Ag at 3.21–3.42 Å
Ag ×2 at 0.5000 0.5000 0.2998; neighbours 8 Mg at 2.84 Å, 6 Ag at 3.21–3.30 Å
Ag ×1 at 0.5000 0.5000 0.5000; neighbours 8 Mg at 2.85 Å, 6 Ag at 3.28 Å
Volume 178.1 Å³ per formula unit, formation energy -1.83 eV per formula unit
Same arrangement of atoms: Fe5RhAl4

Mg2AgCd
Space group Fm-3m (No. 225), 16 atoms in the conventional cell
Cell: a = 6.730 Å
Mg ×8 at 0.2500 0.7500 0.7500; neighbours 4 Ag at 2.91 Å, 4 Cd at 2.91 Å, 6 Mg at 3.37 Å
Cd ×4 at 0.5000 0.5000 0.5000; neighbours 8 Mg at 2.91 Å, 6 Ag at 3.37 Å
Ag ×4 at 0.5000 0.5000 0.0000; neighbours 8 Mg at 2.91 Å, 6 Cd at 3.37 Å
Volume 76.2 Å³ per formula unit, formation energy -0.54 eV per formula unit
Same arrangement of atoms: Ti2MoCo, Sc2TcPd, NbMn2Ga, Tm2RuPd

Ag2CdO4
Space group Fddd (No. 70), 56 atoms in the conventional cell, origin choice 2
Cell: a = 6.861 Å, b = 9.339 Å, c = 12.501 Å
Cd ×8 at 0.1250 0.6250 0.1250; neighbours 4 O at 2.21 Å
Ag ×16 at 0.1250 0.1250 0.0033; neighbours 4 O at 1.99 Å
O ×32 at 0.9096 0.5862 0.2529; neighbours 2 Ag at 1.99 Å, 1 Cd at 2.21 Å
Volume 100.1 Å³ per formula unit, formation energy -1.70 eV per formula unit

AgCdO2
Space group Pmma (No. 51), 8 atoms in the conventional cell
Cell: a = 6.736 Å, b = 4.445 Å, c = 3.376 Å
Cd ×2 at 0.7500 0.0000 0.9887; neighbours 6 O at 2.27–2.41 Å
Ag ×2 at 0.5000 0.5000 0.5000; neighbours 6 O at 2.10–2.71 Å
O ×2 at 0.2500 0.5000 0.8710; neighbours 4 Ag at 2.10–2.71 Å, 2 Cd at 2.27 Å
O ×2 at 0.0000 0.0000 0.5000; neighbours 2 Ag at 2.22 Å, 4 Cd at 2.36–2.41 Å
Volume 50.5 Å³ per formula unit, formation energy -2.70 eV per formula unit

Ag2CdO4
Space group I4_1/amd (No. 141), 28 atoms in the conventional cell, origin choice 2
Cell: a = 5.857 Å, c = 11.460 Å
Cd ×4 at 0.0000 0.2500 0.3750; neighbours 4 O at 2.19 Å
Ag ×8 at 0.0000 0.0000 0.0000; neighbours 4 O at 2.00 Å
O ×16 at 0.7689 0.7500 0.0072; neighbours 2 Ag at 2.00 Å, 1 Cd at 2.19 Å
Volume 98.3 Å³ per formula unit, formation energy -2.10 eV per formula unit
Same arrangement of atoms: MgCu2O4, Ag2CaO4, Ag2MgO4, Ag2ZnO4